## Relaxed crystal structures (calculated, from a machine-learned potential, ±0.03 eV/atom)

### TmCrO3
Space group Pnma (No. 62), 20 atoms in the conventional cell
Cell: a = 5.512 Å, b = 7.474 Å, c = 5.181 Å
Tm ×4 at 0.0714 0.7500 0.5203
Cr ×4 at 0.0000 0.5000 0.0000
O ×4 at 0.4587 0.7500 0.3859
O ×8 at 0.3044 0.5578 0.8101
Volume 53.4 Å³ per formula unit, formation energy −3.203 eV/atom

### TmCr2O2
Space group P1 (No. 1), 20 atoms in the conventional cell
Cell: a = 6.140 Å, b = 7.216 Å, c = 7.488 Å, α = 116.89 °, β = 106.48 °, γ = 90.32 °
Tm ×1 at 0.5013 0.8523 0.5762
Tm ×1 at 0.3841 0.1596 0.0588
Tm ×1 at 0.2002 0.6490 0.9988
Tm ×1 at 0.8441 0.4907 0.2049
Cr ×1 at 0.4948 0.3137 0.7502
Cr ×1 at 0.6560 0.7369 0.9307
Cr ×1 at 0.9005 0.0061 0.9846
Cr ×1 at 0.7383 0.0245 0.3490
Cr ×1 at 0.1579 0.0419 0.3478
Cr ×1 at 0.0236 0.8294 0.6733
Cr ×1 at 0.7768 0.4301 0.6073
Cr ×1 at 0.2660 0.4761 0.5613
O ×1 at 0.4502 0.4544 0.0449
O ×1 at 0.7682 0.7999 0.4339
O ×1 at 0.6521 0.1401 0.8876
O ×1 at 0.8386 0.5097 0.9139
O ×1 at 0.1299 0.2752 0.2518
O ×1 at 0.3409 0.7851 0.7974
O ×1 at 0.7012 0.2815 0.3082
O ×1 at 0.1754 0.7439 0.3194
Volume 70.1 Å³ per formula unit, formation energy −1.711 eV/atom

### TmCrO3
Space group Pm (No. 6), 5 atoms in the conventional cell
Cell: a = 3.835 Å, b = 3.777 Å, c = 3.918 Å, β = 93.15 °
Tm ×1 at 0.0587 0.5000 0.8938
Cr ×1 at 0.4962 0.0000 0.5005
O ×1 at 0.9928 0.0000 0.5387
O ×1 at 0.4474 0.0000 0.0122
O ×1 at 0.5049 0.5000 0.5547
Volume 56.7 Å³ per formula unit, formation energy −2.909 eV/atom

### CrVO3
Space group R3c (No. 161), 30 atoms in the conventional cell
Cell: a = 4.976 Å, c = 13.689 Å
V ×6 at 0.3333 0.6667 0.0164
Cr ×6 at 0.0000 0.0000 0.1521
O ×18 at 0.3032 0.9954 0.2494
Volume 48.9 Å³ per formula unit, formation energy −2.449 eV/atom

### Cr2VO4
Space group I4_1/amd (No. 141), 28 atoms in the conventional cell, origin choice 2
Cell: a = 5.952 Å, c = 8.333 Å
V ×4 at 0.0000 0.7500 0.6250
Cr ×8 at 0.0000 0.0000 0.0000
O ×16 at 0.5000 0.9738 0.2608
Volume 73.8 Å³ per formula unit, formation energy −2.214 eV/atom

### CrVO3
Space group P1 (No. 1), 20 atoms in the conventional cell
Cell: a = 4.950 Å, b = 5.303 Å, c = 8.600 Å, α = 81.73 °, β = 77.43 °, γ = 63.87 °
V ×1 at 0.6148 0.2319 0.4201
V ×1 at 0.9225 0.4212 0.7379
V ×1 at 0.4262 0.9245 0.2313
V ×1 at 0.3865 0.7678 0.5798
Cr ×1 at 0.1049 0.7384 0.9185
Cr ×1 at 0.5707 0.0818 0.7661
Cr ×1 at 0.0743 0.5848 0.2597
Cr ×1 at 0.8956 0.2610 0.0824
O ×1 at 0.9985 0.2445 0.3006
O ×1 at 0.4873 0.7421 0.8047
O ×1 at 0.3015 0.1555 0.6028
O ×1 at 0.2095 0.3323 0.9025
O ×1 at 0.1736 0.8570 0.1088
O ×1 at 0.6764 0.3584 0.6105
O ×1 at 0.3252 0.6389 0.3918
O ×1 at 0.8295 0.1398 0.8929
O ×1 at 0.7986 0.6603 0.0969
O ×1 at 0.7067 0.8383 0.3952
O ×1 at 0.5043 0.2620 0.1965
O ×1 at 0.9934 0.7597 0.7010
Volume 49.4 Å³ per formula unit, formation energy −2.336 eV/atom